Relaxed crystal structures (computed, ±5 kJ/mol per atom)

### YbGaO3
Space group Pm-3m (No. 221), 5 atoms in the conventional cell
Cell: a = 3.761 Å
Yb ×1 at 0.0000 0.0000 0.0000; neighbours 12 O at 2.66 Å
Ga ×1 at 0.5000 0.5000 0.5000; neighbours 6 O at 1.88 Å
O ×3 at 0.5000 0.5000 0.0000; neighbours 2 Ga at 1.88 Å, 4 Yb at 2.66 Å
Volume 53.2 Å³ per formula unit, formation energy -1276 kJ/mol

### ZnGa2O4
Space group Fd-3m (No. 227), 56 atoms in the conventional cell, origin choice 2
Cell: a = 8.303 Å
Zn ×8 at 0.6250 0.6250 0.6250; neighbours 4 O at 1.97 Å
Ga ×16 at 0.5000 0.7500 0.2500; neighbours 6 O at 1.98 Å
O ×32 at 0.7382 0.7382 0.2382; neighbours 1 Zn at 1.97 Å, 3 Ga at 1.98 Å
Volume 71.5 Å³ per formula unit, formation energy -1491 kJ/mol

### OsGa2
Space group Fddd (No. 70), 24 atoms in the conventional cell, origin choice 2
Cell: a = 4.716 Å, b = 8.207 Å, c = 8.729 Å
Ga ×16 at 0.1250 0.2927 0.1250; neighbours 5 Os at 2.57–2.73 Å, 5 Ga at 2.58–2.75 Å
Os ×8 at 0.6250 0.1250 0.1250; neighbours 10 Ga at 2.57–2.73 Å, 4 Os at 3.22 Å
Volume 42.2 Å³ per formula unit, formation energy -67 kJ/mol

### PrOsGa4
Space group Pmma (No. 51), 36 atoms in the conventional cell
Cell: a = 9.605 Å, b = 8.740 Å, c = 7.625 Å
Pr ×2 at 0.7500 0.0000 0.3216; neighbours 12 Ga at 3.00–3.43 Å, 4 Os at 3.47 Å, 4 Pr at 4.28–4.52 Å
Pr ×4 at 0.7500 0.7491 0.8392; neighbours 12 Ga at 3.03–3.48 Å, 4 Os at 3.47–3.53 Å, 4 Pr at 4.28–4.52 Å
Ga ×8 at 0.9242 0.7379 0.1784; neighbours 2 Os at 2.56–2.59 Å, 5 Ga at 2.70–3.04 Å, 3 Pr at 3.04–3.13 Å
Ga ×2 at 0.7500 0.5000 0.1291; neighbours 2 Os at 2.60 Å, 6 Ga at 2.70–2.82 Å, 2 Pr at 3.10 Å
Ga ×4 at 0.4392 0.5000 0.3381; neighbours 3 Os at 2.64 Å, 5 Ga at 2.73–2.78 Å, 2 Pr at 3.14 Å
Ga ×4 at 0.7500 0.6571 0.4524; neighbours 2 Os at 2.59 Å, 6 Ga at 2.75–2.82 Å, 2 Pr at 3.06–3.16 Å
Ga ×4 at 0.9134 0.0000 0.6573; neighbours 2 Os at 2.56 Å, 4 Ga at 2.74–3.04 Å, 4 Pr at 3.00–3.24 Å
Ga ×2 at 0.0000 0.0000 0.0000; neighbours 6 Ga at 2.74–2.76 Å, 6 Pr at 3.43–3.48 Å
Os ×4 at 0.0000 0.7593 0.5000; neighbours 8 Ga at 2.56–2.65 Å, 4 Pr at 3.47–3.53 Å
Os ×2 at 0.0000 0.5000 0.0000; neighbours 8 Ga at 2.59–2.64 Å, 4 Pr at 3.47 Å
Volume 106.7 Å³ per formula unit, formation energy -324 kJ/mol

### Sc6Os7Ga16
Space group Fm-3m (No. 225), 116 atoms in the conventional cell
Cell: a = 12.343 Å
Sc ×24 at 0.0000 0.0000 0.7244; neighbours 8 Ga at 2.85–2.86 Å, 5 Os at 3.10–3.40 Å, 4 Sc at 3.92 Å
Ga ×32 at 0.1240 0.6240 0.3760; neighbours 4 Os at 2.65–2.68 Å, 3 Ga at 2.78 Å, 3 Sc at 2.86 Å
Ga ×32 at 0.3444 0.8444 0.1556; neighbours 3 Os at 2.53 Å, 3 Ga at 2.78 Å, 3 Sc at 2.85 Å
Os ×4 at 0.5000 0.0000 0.5000; neighbours 8 Ga at 2.65 Å, 6 Sc at 3.40 Å
Os ×24 at 0.2500 0.2500 0.0000; neighbours 8 Ga at 2.53–2.68 Å, 4 Sc at 3.10 Å
Volume 470.1 Å³ per formula unit, formation energy -1192 kJ/mol

### Sc2OsGa
Space group Fm-3m (No. 225), 16 atoms in the conventional cell
Cell: a = 6.511 Å
Sc ×8 at 0.7500 0.2500 0.2500; neighbours 4 Ga at 2.82 Å, 4 Os at 2.82 Å, 6 Sc at 3.26 Å
Ga ×4 at 0.0000 0.5000 0.0000; neighbours 8 Sc at 2.82 Å, 6 Os at 3.26 Å
Os ×4 at 0.5000 0.5000 0.0000; neighbours 8 Sc at 2.82 Å, 6 Ga at 3.26 Å
Volume 69.0 Å³ per formula unit, formation energy -200 kJ/mol